Crystal structures (calculated, machine-learned potential, ±0.7 kcal/mol per atom)

CaBe2P2O8
Space group P2_1/c (No. 14), 52 atoms in the conventional cell
Cell: a = 7.766 Å, b = 8.757 Å, c = 8.274 Å, β = 90.50 °
Ca ×4 at 0.2441 0.5856 0.8860
Be ×4 at 0.5707 0.8054 0.0552
Be ×4 at 0.0698 0.9218 0.7671
P ×4 at 0.9392 0.6975 0.5585
P ×4 at 0.4394 0.9176 0.7621
O ×4 at 0.2589 0.9211 0.6838
O ×4 at 0.7610 0.6537 0.5009
O ×4 at 0.0689 0.8090 0.9198
O ×4 at 0.4947 0.9256 0.1875
O ×4 at 0.0037 0.9113 0.1920
O ×4 at 0.5635 0.6329 0.1284
O ×4 at 0.9429 0.6368 0.1220
O ×4 at 0.4357 0.6936 0.4035
Volume 140.7 Å³ per formula unit, formation energy -918 kcal/mol

Ca2BePrO5
Space group Pnma (No. 62), 36 atoms in the conventional cell
Cell: a = 9.141 Å, b = 6.988 Å, c = 6.367 Å
Ca ×8 at 0.6727 0.5263 0.0849
Pr ×4 at 0.5205 0.7500 0.5980
Be ×4 at 0.8974 0.7500 0.3191
O ×4 at 0.7210 0.7500 0.3778
O ×4 at 0.7900 0.7500 0.8389
O ×4 at 0.9947 0.7500 0.5272
O ×8 at 0.9318 0.5566 0.1850
Volume 101.7 Å³ per formula unit, formation energy -673 kcal/mol

### CaBePr2O5
Space group Pna2_1 (No. 33), 36 atoms in the conventional cell
Cell: a = 9.425 Å, b = 6.462 Å, c = 7.158 Å
Ca ×4 at 0.1763 0.0795 0.9806; neighbours 9 O at 2.48–2.79 Å
Pr ×4 at 0.0243 0.5976 0.7462; neighbours 8 O at 2.31–2.79 Å
Pr ×4 at 0.6713 0.4261 0.5273; neighbours 9 O at 2.42–2.76 Å
Be ×4 at 0.8963 0.1931 0.7484; neighbours 4 O at 1.60–1.67 Å
O ×4 at 0.5702 0.8121 0.0576; neighbours 1 Be at 1.60 Å, 4 Pr at 2.34–2.76 Å, 1 Ca at 2.78 Å
O ×4 at 0.0731 0.6931 0.4425; neighbours 1 Be at 1.60 Å, 3 Pr at 2.31–2.70 Å, 2 Ca at 2.49–2.79 Å
O ×4 at 0.7232 0.1409 0.7489; neighbours 1 Be at 1.67 Å, 3 Pr at 2.43–2.62 Å, 2 Ca at 2.49–2.57 Å
O ×4 at 0.4882 0.5198 0.7505; neighbours 1 Be at 1.63 Å, 3 Pr at 2.43–2.51 Å, 2 Ca at 2.50 Å
O ×4 at 0.7731 0.6682 0.7481; neighbours 4 Pr at 2.41–2.79 Å, 2 Ca at 2.48–2.56 Å
Volume 109.0 Å³ per formula unit, formation energy -728 kcal/mol

### CaBeY2O5
Space group Pna2_1 (No. 33), 36 atoms in the conventional cell
Cell: a = 9.159 Å, b = 6.272 Å, c = 6.909 Å
Ca ×4 at 0.1757 0.5810 0.9817; neighbours 9 O at 2.42–2.73 Å
Y ×4 at 0.0223 0.0964 0.7464; neighbours 8 O at 2.20–2.77 Å
Y ×4 at 0.6733 0.9281 0.5256; neighbours 9 O at 2.36–2.74 Å
Be ×4 at 0.8966 0.6943 0.7480; neighbours 4 O at 1.57–1.67 Å
O ×4 at 0.4908 0.0229 0.7499; neighbours 1 Be at 1.61 Å, 3 Y at 2.36–2.45 Å, 2 Ca at 2.42 Å
O ×4 at 0.7188 0.6384 0.7483; neighbours 1 Be at 1.67 Å, 3 Y at 2.33–2.53 Å, 2 Ca at 2.42–2.49 Å
O ×4 at 0.5727 0.3199 0.0531; neighbours 1 Be at 1.58 Å, 4 Y at 2.23–2.74 Å, 1 Ca at 2.73 Å
O ×4 at 0.0720 0.1920 0.4469; neighbours 1 Be at 1.57 Å, 3 Y at 2.20–2.61 Å, 2 Ca at 2.43–2.69 Å
O ×4 at 0.7771 0.1674 0.7501; neighbours 4 Y at 2.29–2.77 Å, 2 Ca at 2.42–2.47 Å
Volume 99.2 Å³ per formula unit, formation energy -752 kcal/mol